## Reaction energies between solids at 0 K (calculated, machine-learned potential)

Rb2O + BeTe → Rb2Te + BeO
Formation energies (kJ/mol): Rb2O -324; BeTe -108; Rb2Te -340; BeO -611.
ΔE = 1×(-340) + 1×(-611) − 1×(-324) − 1×(-108) = -519 ± 14 kJ/mol

BeCl2 + SrI2 → BeI2 + SrCl2
Formation energies (kJ/mol): BeCl2 -500.8; SrI2 -567.8; BeI2 -210.0; SrCl2 -837.4.
ΔE = 1×(-210.0) + 1×(-837.4) − 1×(-500.8) − 1×(-567.8) ≈ 21 ± 4 kJ/mol